Crystal structures (calculated, from a machine-learned potential, ±1.2 kcal/mol per atom)

### Mg2Pr
Space group Fd-3m (No. 227), 24 atoms in the conventional cell
Cell: a = 8.632 Å
Pr ×8; neighbours 12 Mg at 3.58 Å, 4 Pr at 3.74 Å
Mg ×16; neighbours 6 Mg at 3.05 Å, 6 Pr at 3.58 Å
Volume 80.4 Å³ per formula unit, formation energy -9 kcal/mol

### Li6NBr3
Space group Fm-3m (No. 225), 40 atoms in the conventional cell
Cell: a = 8.895 Å
Li ×24; neighbours 1 N at 1.89 Å, 1 Br at 2.56 Å
Br ×8
Br ×4; neighbours 6 Li at 2.56 Å
N ×4; neighbours 6 Li at 1.89 Å
Volume 176.0 Å³ per formula unit, formation energy -276 kcal/mol

### Tl2Mn2S3O12
Space group P2_13 (No. 198), 76 atoms in the conventional cell
Cell: a = 10.164 Å
Mn ×4; neighbours 6 O at 2.14–2.16 Å
Mn ×4; neighbours 6 O at 2.16 Å
Tl ×4; neighbours 6 O at 2.90–3.06 Å
Tl ×4; neighbours 3 O at 2.92 Å
S ×12; neighbours 4 O at 1.47 Å
O ×12; neighbours 1 S at 1.48 Å, 1 Mn at 2.16 Å, 1 Tl at 2.90 Å
O ×12; neighbours 1 S at 1.47 Å, 1 Mn at 2.16 Å
O ×12; neighbours 1 S at 1.47 Å, 1 Mn at 2.16 Å, 1 Tl at 3.06 Å
O ×12; neighbours 1 S at 1.47 Å, 1 Mn at 2.14 Å, 1 Tl at 2.92 Å
Volume 262.5 Å³ per formula unit, formation energy -755 kcal/mol

### Gd3Y
Space group Pm-3m (No. 221), 4 atoms in the conventional cell
Cell: a = 5.055 Å
Gd ×3; neighbours 8 Gd at 3.57 Å, 4 Y at 3.57 Å
Y ×1; neighbours 12 Gd at 3.57 Å
Volume 129.2 Å³ per formula unit, formation energy 4 kcal/mol

### Re3S7Br7
Space group P31c (No. 159), 68 atoms in the conventional cell
Cell: a = 9.235 Å, c = 22.870 Å
Re ×6; neighbours 5 S at 2.35–2.44 Å, 2 Br at 2.53–2.55 Å, 2 Re at 2.69 Å
Re ×6; neighbours 5 S at 2.34–2.44 Å, 2 Br at 2.52–2.54 Å, 2 Re at 2.68 Å
S ×6; neighbours 1 S at 2.06 Å, 2 Re at 2.36 Å
S ×6; neighbours 1 S at 2.06 Å, 2 Re at 2.44 Å
S ×6; neighbours 1 S at 2.06 Å, 2 Re at 2.36 Å
S ×2; neighbours 3 Re at 2.34 Å
S ×6; neighbours 1 S at 2.06 Å, 2 Re at 2.44 Å
S ×2; neighbours 3 Re at 2.35 Å
Br ×6; neighbours 1 Re at 2.53 Å
Br ×6; neighbours 1 Re at 2.55 Å
Br ×2
Br ×6; neighbours 1 Re at 2.54 Å
Br ×6; neighbours 1 Re at 2.52 Å
Br ×2
Volume 422.3 Å³ per formula unit, formation energy -138 kcal/mol

### CoHoB5O10
Space group P2_1/c (No. 14), 68 atoms in the conventional cell
Cell: a = 8.472 Å, b = 7.573 Å, c = 12.182 Å, β = 130.08 °
Ho ×4; neighbours 10 O at 2.24–2.84 Å
Co ×4; neighbours 6 O at 2.04–2.37 Å
B ×4; neighbours 3 O at 1.36 Å
B ×4; neighbours 3 O at 1.34–1.39 Å
B ×4; neighbours 4 O at 1.45–1.49 Å
B ×4; neighbours 4 O at 1.45–1.49 Å
B ×4; neighbours 4 O at 1.45–1.48 Å
O ×4; neighbours 1 B at 1.34 Å, 2 Ho at 2.24–2.31 Å
O ×4; neighbours 1 B at 1.37 Å, 2 Co at 2.04–2.13 Å, 1 Ho at 2.39 Å
O ×4; neighbours 2 B at 1.36–1.49 Å, 1 Ho at 2.70 Å
O ×4; neighbours 2 B at 1.39–1.45 Å, 1 Ho at 2.36 Å
O ×4; neighbours 2 B at 1.46 Å, 2 Ho at 2.54–2.66 Å
O ×4; neighbours 2 B at 1.49 Å, 1 Co at 2.14 Å, 1 Ho at 2.84 Å
O ×4; neighbours 2 B at 1.45 Å, 1 Co at 2.06 Å
O ×4; neighbours 2 B at 1.37–1.45 Å, 1 Ho at 2.46 Å
O ×4; neighbours 2 B at 1.36–1.48 Å, 1 Co at 2.07 Å
O ×4; neighbours 2 B at 1.47 Å, 1 Co at 2.37 Å, 1 Ho at 2.37 Å
Volume 149.5 Å³ per formula unit, formation energy -1099 kcal/mol